## Relaxed crystal structures (computed, machine-learned potential, ±5 kJ/mol per atom)

CeAgPb
Space group P-3m1 (No. 164), 6 atoms in the conventional cell
Cell: a = 4.919 Å, c = 7.663 Å
Ce ×2; neighbours 6 Pb at 3.27–3.86 Å, 6 Ag at 3.29–3.35 Å, 8 Ce at 3.43–4.92 Å
Ag ×2; neighbours 3 Ag at 2.84 Å, 1 Pb at 3.27 Å, 6 Ce at 3.29–3.35 Å
Pb ×2; neighbours 3 Pb at 3.01 Å, 6 Ce at 3.27–3.86 Å, 1 Ag at 3.27 Å
Volume 80.3 Å³ per formula unit, formation energy -89 kJ/mol
Same arrangement of atoms: NdAgPb, DyAgPb, PrCdIn, NdAgSn

Ti3In
Space group P6_3/mmc (No. 194), 8 atoms in the conventional cell
Cell: a = 5.897 Å, c = 4.772 Å
Ti ×6; neighbours 8 Ti at 2.93–2.96 Å, 4 In at 2.94 Å
In ×2; neighbours 12 Ti at 2.94 Å
Volume 71.9 Å³ per formula unit, formation energy -78 kJ/mol
Same arrangement of atoms: SmTm3, Sc3Ga, Eu3Tm, Sr3Tb

* * *

## Relaxed crystal structure (±0.7 kcal/mol per atom)

### Li8CoO4F2
Space group P-1 (No. 2), 30 atoms in the conventional cell
Cell: a = 5.372 Å, b = 5.389 Å, c = 10.592 Å, α = 77.13 °, β = 75.47 °, γ = 61.43 °
Li ×2; neighbours 3 O at 1.86–2.06 Å, 1 F at 1.87 Å
Li ×2; neighbours 1 F at 1.90 Å, 3 O at 1.91–1.98 Å
Li ×2; neighbours 3 O at 1.89–2.00 Å, 1 F at 1.91 Å
Li ×2; neighbours 3 O at 1.93–1.99 Å, 1 F at 2.32 Å
Li ×2; neighbours 4 O at 1.93–2.30 Å
Li ×2; neighbours 2 F at 1.81–2.02 Å, 2 O at 1.84 Å
Li ×2; neighbours 2 O at 1.85–1.88 Å, 2 F at 1.91–1.96 Å
Li ×2; neighbours 3 O at 1.91–1.98 Å, 1 F at 1.92 Å
Co ×1; neighbours 4 O at 2.09–2.12 Å, 2 F at 2.26 Å
Co ×1; neighbours 4 O at 2.02–2.14 Å, 2 F at 2.39 Å
O ×2; neighbours 6 Li at 1.85–2.14 Å, 1 Co at 2.09 Å
O ×2; neighbours 6 Li at 1.84–2.30 Å, 1 Co at 2.12 Å
O ×2; neighbours 6 Li at 1.88–2.00 Å, 1 Co at 2.14 Å
O ×2; neighbours 5 Li at 1.85–1.98 Å, 1 Co at 2.02 Å
F ×2; neighbours 4 Li at 1.81–1.96 Å, 1 Co at 2.26 Å
F ×2; neighbours 5 Li at 1.87–2.32 Å, 1 Co at 2.39 Å
Volume 129.4 Å³ per formula unit, formation energy -758 kcal/mol